# Relaxed crystal structures (computed, ±5 kJ/mol per atom)

Sc4TaFe19P12
Space group Pm (No. 6), 36 atoms in the conventional cell
Cell: a = 10.235 Å, b = 3.599 Å, c = 11.788 Å, β = 90.80 °
Sc ×1; neighbours 6 P at 2.74–2.78 Å, 11 Fe at 2.89–3.32 Å, 2 Sc at 3.60 Å, 1 Ta at 3.64 Å
Sc ×1; neighbours 6 P at 2.71–2.81 Å, 11 Fe at 2.92–3.58 Å, 1 Ta at 3.41 Å, 2 Sc at 3.60 Å
Sc ×1; neighbours 6 P at 2.73–2.77 Å, 12 Fe at 2.90–3.63 Å, 2 Sc at 3.60 Å
Sc ×1; neighbours 6 P at 2.70–2.76 Å, 12 Fe at 2.93–3.50 Å, 2 Sc at 3.60 Å
Ta ×1; neighbours 6 P at 2.50–3.25 Å, 9 Fe at 2.61–3.80 Å, 2 Sc at 3.41–3.64 Å, 2 Ta at 3.60 Å
Fe ×1; neighbours 4 P at 2.19–2.35 Å, 6 Fe at 2.48–3.50 Å, 3 Sc at 3.08–3.12 Å
Fe ×1; neighbours 4 P at 2.15–2.31 Å, 5 Fe at 2.53–2.73 Å, 3 Sc at 2.97–3.08 Å
Fe ×1; neighbours 4 P at 2.29–2.43 Å, 4 Fe at 2.45–3.44 Å, 2 Ta at 2.81 Å, 3 Sc at 3.11–3.13 Å
Fe ×1; neighbours 4 P at 2.16–2.32 Å, 5 Fe at 2.53–2.71 Å, 3 Sc at 3.05–3.08 Å
Fe ×1; neighbours 4 P at 2.28–2.35 Å, 5 Fe at 2.45–2.63 Å, 3 Sc at 3.03–3.07 Å, 1 Ta at 3.80 Å
Fe ×1; neighbours 4 P at 2.23–2.27 Å, 4 Fe at 2.56–2.58 Å, 1 Ta at 2.67 Å, 3 Sc at 2.91–3.05 Å
Fe ×1; neighbours 4 P at 2.28–2.32 Å, 5 Fe at 2.48–2.65 Å, 3 Sc at 2.99–3.05 Å
Fe ×1; neighbours 4 P at 2.22–2.27 Å, 5 Fe at 2.55–2.64 Å, 3 Sc at 2.92–2.97 Å
Fe ×1; neighbours 4 P at 2.20–2.30 Å, 5 Fe at 2.53–2.72 Å, 3 Sc at 2.90–3.07 Å
Fe ×1; neighbours 4 P at 2.19–2.28 Å, 5 Fe at 2.56–2.69 Å, 3 Sc at 2.95–3.16 Å
Fe ×1; neighbours 4 P at 2.18–2.29 Å, 5 Fe at 2.53–2.74 Å, 3 Sc at 2.89–3.07 Å
Fe ×1; neighbours 4 P at 2.25–2.32 Å, 3 Fe at 2.62–2.67 Å, 2 Ta at 2.78 Å, 3 Sc at 2.93–3.15 Å
Fe ×1; neighbours 4 P at 2.18–2.23 Å, 6 Fe at 2.52–2.62 Å, 1 Ta at 2.61 Å, 1 Sc at 2.95 Å
Fe ×1; neighbours 4 P at 2.19–2.22 Å, 8 Fe at 2.53–3.50 Å, 1 Sc at 2.92 Å
Fe ×1; neighbours 4 P at 2.20–2.27 Å, 5 Fe at 2.52–2.58 Å, 2 Ta at 2.68 Å, 1 Sc at 2.90 Å
Fe ×1; neighbours 4 P at 2.20–2.23 Å, 8 Fe at 2.53–3.44 Å, 1 Sc at 2.93 Å
Fe ×1; neighbours 5 P at 2.30–2.57 Å, 8 Fe at 2.62–2.74 Å, 2 Sc at 3.32–3.58 Å
Fe ×1; neighbours 5 P at 2.29–2.58 Å, 8 Fe at 2.54–2.76 Å, 2 Sc at 3.39–3.63 Å
Fe ×1; neighbours 5 P at 2.29–2.53 Å, 8 Fe at 2.60–2.73 Å, 2 Sc at 3.33–3.50 Å
P ×1; neighbours 7 Fe at 2.19–2.58 Å, 2 Sc at 2.76 Å, 1 Ta at 3.25 Å
P ×1; neighbours 7 Fe at 2.15–2.53 Å, 2 Sc at 2.76 Å
P ×1; neighbours 5 Fe at 2.22–2.29 Å, 2 Ta at 2.61 Å, 2 Sc at 2.75 Å
P ×1; neighbours 7 Fe at 2.16–2.57 Å, 2 Sc at 2.76 Å
P ×1; neighbours 7 Fe at 2.18–2.53 Å, 2 Sc at 2.70 Å
P ×1; neighbours 7 Fe at 2.20–2.46 Å, 2 Sc at 2.73 Å
P ×1; neighbours 5 Fe at 2.22–2.32 Å, 2 Ta at 2.57 Å, 2 Sc at 2.71 Å
P ×1; neighbours 7 Fe at 2.18–2.42 Å, 2 Sc at 2.74 Å
P ×1; neighbours 7 Fe at 2.23–2.32 Å, 2 Sc at 2.77 Å
P ×1; neighbours 6 Fe at 2.19–2.43 Å, 1 Ta at 2.50 Å, 2 Sc at 2.72 Å
P ×1; neighbours 7 Fe at 2.24–2.31 Å, 2 Sc at 2.78 Å
P ×1; neighbours 7 Fe at 2.25–2.35 Å, 2 Sc at 2.81 Å
Volume 434.2 Å³ per formula unit, formation energy -2545 kJ/mol

FePSe3
Space group R-3 (No. 148), 30 atoms in the conventional cell
Cell: a = 6.081 Å, c = 18.371 Å
Fe ×6; neighbours 6 Se at 2.43 Å
P ×6; neighbours 1 P at 2.14 Å, 3 Se at 2.26 Å
Se ×18; neighbours 1 P at 2.26 Å, 2 Fe at 2.43 Å
Volume 98.1 Å³ per formula unit, formation energy -97 kJ/mol
Same arrangement of atoms: CrGeTe3, CrSiTe3

FeSi4P4
Space group P1 (No. 1), 9 atoms in the conventional cell
Cell: a = 4.858 Å, b = 5.527 Å, c = 6.045 Å, α = 85.39 °, β = 68.40 °, γ = 70.45 °
Fe ×1; neighbours 3 Si at 2.25–2.28 Å, 3 P at 2.28–2.32 Å
Si ×1; neighbours 1 Fe at 2.28 Å, 3 P at 2.30 Å
Si ×1; neighbours 4 P at 2.21–2.25 Å
Si ×1; neighbours 1 Fe at 2.26 Å, 3 P at 2.30 Å
Si ×1; neighbours 1 Fe at 2.25 Å, 3 P at 2.26–2.31 Å
P ×1; neighbours 3 Si at 2.21–2.31 Å, 1 Fe at 2.28 Å
P ×1; neighbours 3 Si at 2.25–2.31 Å, 1 Fe at 2.29 Å
P ×1; neighbours 4 Si at 2.25–2.30 Å
P ×1; neighbours 3 Si at 2.25–2.31 Å, 1 Fe at 2.32 Å
Volume 142.0 Å³ per formula unit, formation energy -263 kJ/mol


# Relaxed crystal structures (±0.7 kcal/mol per atom)

### FeP3O9
Space group Pccn (No. 56), 52 atoms in the conventional cell
Cell: a = 6.276 Å, b = 10.814 Å, c = 9.667 Å
Fe ×4 at 0.5000 0.0000 0.0000
P ×4 at 0.2500 0.7500 0.0731
P ×8 at 0.8619 0.8657 0.2078
O ×8 at 0.6540 0.1518 0.0132
O ×8 at 0.7488 0.6006 0.0774
O ×8 at 0.1135 0.4656 0.1881
O ×8 at 0.0897 0.8087 0.1785
O ×4 at 0.2500 0.2500 0.2200
Volume 164.0 Å³ per formula unit, formation energy -695 kcal/mol

---

### FePO4
Space group P-1 (No. 2), 12 atoms in the conventional cell
Cell: a = 5.195 Å, b = 5.210 Å, c = 6.274 Å, α = 73.28 °, β = 86.14 °, γ = 67.98 °
Fe ×2 at 0.7986 0.7446 0.2945
P ×2 at 0.1736 0.1290 0.2304
O ×2 at 0.4170 0.8631 0.3563
O ×2 at 0.9055 0.6463 0.6316
O ×2 at 0.9203 0.0523 0.2200
O ×2 at 0.2522 0.2660 0.0009
Volume 75.3 Å³ per formula unit, formation energy -306 kcal/mol


# Isostructural Fe5QP6O24, Q = Ti, V, Cr, Co, Ni and Cu, R3 (No. 146) (±3 kJ/mol per atom)

compound    a (Å)  c (Å)   Q–O distance (Å)  formation energy (kJ/mol)
Fe5TiP6O24  8.524  20.215  1.85              -8078
Fe5VP6O24   8.512  20.167  1.85              -7810
Fe5CrP6O24  8.504  19.985  1.91              -7719
Fe5CoP6O24  8.517  19.935  1.88              -7394
Fe5NiP6O24  8.498  19.938  1.89              -7283
Fe5CuP6O24  8.496  19.931  1.89              -7168


# Relaxed crystal structures (±0.05 eV per atom)

### LiFeP2O7
Space group P1 (No. 1), 88 atoms in the conventional cell
Cell: a = 9.506 Å, b = 9.659 Å, c = 10.887 Å, α = 90.03 °, β = 101.29 °, γ = 90.47 °
Li: neighbours 4 to 5 O at 1.72–2.35 Å
Fe: neighbours 5 to 6 O at 1.89–2.23 Å
P: neighbours 4 O at 1.45–1.62 Å
O: neighbours 1 to 2 P at 1.45–1.62 Å, 0 to 2 Li at 1.72–2.35 Å, 0 to 2 Fe at 1.89–2.23 Å
Volume 122.5 Å³ per formula unit, formation energy -25.71 eV per formula unit

### Eu4Pt
Space group I4_1/amd (No. 141), 20 atoms in the conventional cell, origin choice 2
Cell: a = 9.421 Å, c = 8.546 Å
Eu ×16 at 0.5000 0.5540 0.1997; neighbours 2 Pt at 2.93–3.33 Å, 12 Eu at 3.56–4.79 Å
Pt ×4 at 0.5000 0.7500 0.8750; neighbours 8 Eu at 2.93–3.33 Å
Volume 189.6 Å³ per formula unit, formation energy -2.00 eV per formula unit

### Rb2TbGaSi4O12
Space group C2/c (No. 15), 160 atoms in the conventional cell
Cell: a = 26.788 Å, b = 7.267 Å, c = 14.840 Å, β = 123.18 °
Rb ×8 at 0.4647 0.7666 0.0467; neighbours 10 O at 2.82–3.61 Å
Rb ×8 at 0.6912 0.0061 0.4661; neighbours 10 O at 2.92–3.54 Å
Tb ×8 at 0.2692 0.2174 0.2492; neighbours 7 O at 2.24–2.68 Å
Ga ×8 at 0.5696 0.1996 0.2253; neighbours 4 O at 1.80–1.83 Å
Si ×8 at 0.8323 0.0309 0.9911; neighbours 4 O at 1.60–1.66 Å
Si ×8 at 0.3804 0.8580 0.3392; neighbours 4 O at 1.60–1.64 Å
Si ×8 at 0.4378 0.7276 0.5778; neighbours 4 O at 1.61 Å
Si ×8 at 0.3372 0.5245 0.2031; neighbours 4 O at 1.60–1.63 Å
O ×8 at 0.4027 0.4640 0.0592; neighbours 2 Si at 1.62–1.65 Å, 1 Rb at 2.82 Å
O ×8 at 0.4332 0.8612 0.6594; neighbours 1 Si at 1.61 Å, 1 Ga at 1.81 Å, 2 Rb at 2.95–3.52 Å
O ×8 at 0.3874 0.6551 0.2988; neighbours 2 Si at 1.62–1.64 Å, 1 Rb at 3.41 Å
O ×8 at 0.5056 0.6730 0.6196; neighbours 1 Si at 1.62 Å, 1 Ga at 1.82 Å, 2 Rb at 3.05–3.36 Å
O ×8 at 0.6773 0.5988 0.4123; neighbours 2 Si at 1.63–1.66 Å, 2 Rb at 3.04 Å
O ×8 at 0.1415 0.8108 0.2737; neighbours 1 Si at 1.63 Å, 1 Ga at 1.83 Å, 1 Tb at 2.68 Å, 1 Rb at 3.27 Å
O ×8 at 0.6722 0.7082 0.5764; neighbours 1 Si at 1.60 Å, 1 Tb at 2.24 Å, 2 Rb at 2.92–3.10 Å
O ×8 at 0.2122 0.1352 0.0744; neighbours 1 Si at 1.60 Å, 1 Tb at 2.25 Å, 2 Rb at 2.95–3.11 Å
O ×8 at 0.5724 0.0104 0.6637; neighbours 1 Si at 1.61 Å, 1 Ga at 1.80 Å, 2 Rb at 2.91–3.24 Å
O ×8 at 0.3121 0.9222 0.2720; neighbours 1 Si at 1.60 Å, 2 Tb at 2.37–2.51 Å, 1 Rb at 3.54 Å
O ×8 at 0.7770 0.9805 0.7018; neighbours 1 Si at 1.60 Å, 2 Tb at 2.26–2.35 Å, 1 Rb at 2.96 Å
O ×8 at 0.0933 0.3441 0.0328; neighbours 2 Si at 1.62 Å, 3 Rb at 3.13–3.61 Å
Volume 302.2 Å³ per formula unit, formation energy -61.79 eV per formula unit

### BaCaCo4O8
Space group P-31m (No. 162), 14 atoms in the conventional cell
Cell: a = 5.342 Å, c = 7.668 Å
Ba ×1 at 0.0000 0.0000 0.0000; neighbours 12 O at 2.91–3.08 Å
Ca ×1 at 0.0000 0.0000 0.5000; neighbours 6 O at 2.34 Å
Co ×4 at 0.3333 0.6667 0.7623; neighbours 4 O at 1.82–1.85 Å
O ×6 at 0.3319 0.3319 0.6988; neighbours 2 Co at 1.85 Å, 1 Ca at 2.34 Å, 1 Ba at 2.91 Å
O ×2 at 0.3333 0.6667 0.0000; neighbours 2 Co at 1.82 Å, 3 Ba at 3.08 Å
Volume 189.5 Å³ per formula unit, formation energy -24.65 eV per formula unit


# Relaxed crystal structure (±0.7 kcal/mol per atom)

Li2FeP2O8
Space group P2_1/c (No. 14), 52 atoms in the conventional cell
Cell: a = 8.565 Å, b = 10.136 Å, c = 8.138 Å, β = 107.06 °
Li ×4 at 0.5911 0.8372 0.5733; neighbours 4 O at 1.82–2.06 Å
Li ×4 at 0.3556 0.8497 0.8375; neighbours 4 O at 1.90–2.09 Å
Fe ×4 at 0.0885 0.6805 0.5795; neighbours 4 O at 1.83–1.94 Å
P ×4 at 0.7645 0.4058 0.0517; neighbours 4 O at 1.48–1.58 Å
P ×4 at 0.2721 0.0794 0.0436; neighbours 4 O at 1.52–1.56 Å
O ×4 at 0.6585 0.8561 0.0940; neighbours 1 P at 1.56 Å, 1 Li at 2.04 Å
O ×4 at 0.1898 0.6552 0.1075; neighbours 1 P at 1.58 Å, 1 Fe at 1.86 Å, 1 Li at 1.99 Å
O ×4 at 0.3766 0.6742 0.9236; neighbours 1 P at 1.52 Å, 2 Li at 1.89 Å
O ×4 at 0.7406 0.9499 0.5312; neighbours 1 P at 1.48 Å, 1 Li at 1.82 Å
O ×4 at 0.4261 0.3965 0.6905; neighbours 1 P at 1.52 Å, 2 Li at 2.01–2.06 Å
O ×4 at 0.0810 0.6297 0.7926; neighbours 1 P at 1.58 Å, 1 Fe at 1.83 Å
O ×4 at 0.2341 0.5667 0.5005; neighbours 1 P at 1.53 Å, 1 Fe at 1.94 Å, 1 Li at 2.09 Å
O ×4 at 0.8778 0.8520 0.9342; neighbours 1 P at 1.52 Å, 1 Fe at 1.87 Å
Volume 168.9 Å³ per formula unit, formation energy -648 kcal/mol


# Relaxed crystal structures (±6 kJ/mol per atom)

### U6Fe30P19
Space group P-6 (No. 174), 55 atoms in the conventional cell
Cell: a = 14.626 Å, c = 3.606 Å
U ×3 at 0.3923 0.2942 0.0000; neighbours 9 P at 2.83–3.73 Å, 12 Fe at 2.87–3.42 Å, 2 U at 3.61 Å
U ×3 at 0.2959 0.9024 0.5000; neighbours 9 P at 2.82–3.74 Å, 12 Fe at 2.90–3.28 Å, 2 U at 3.61 Å
Fe ×3 at 0.4618 0.9245 0.0000; neighbours 4 P at 2.23–2.31 Å, 5 Fe at 2.53–2.68 Å, 3 U at 2.91–3.18 Å
Fe ×3 at 0.1314 0.1043 0.0000; neighbours 5 P at 2.27–2.52 Å, 9 Fe at 2.61–3.04 Å, 1 U at 3.42 Å
Fe ×3 at 0.1510 0.7354 0.0000; neighbours 4 P at 2.23–2.31 Å, 5 Fe at 2.53–2.69 Å, 3 U at 2.92–3.16 Å
Fe ×3 at 0.2728 0.0451 0.0000; neighbours 4 P at 2.25–2.28 Å, 5 Fe at 2.57–2.63 Å, 3 U at 2.90–3.16 Å
Fe ×3 at 0.5744 0.2251 0.0000; neighbours 5 P at 2.22–2.37 Å, 6 Fe at 2.56–2.68 Å, 2 U at 3.27 Å
Fe ×3 at 0.0400 0.7711 0.5000; neighbours 4 P at 2.24–2.32 Å, 5 Fe at 2.50–2.77 Å, 3 U at 2.87–3.24 Å
Fe ×3 at 0.1279 0.9683 0.5000; neighbours 4 P at 2.14–2.26 Å, 7 Fe at 2.50–2.69 Å, 1 U at 3.05 Å
Fe ×3 at 0.2254 0.6524 0.5000; neighbours 5 P at 2.23–2.38 Å, 6 Fe at 2.57–2.69 Å, 2 U at 3.26 Å
Fe ×3 at 0.4187 0.1520 0.5000; neighbours 4 P at 2.21–2.30 Å, 5 Fe at 2.52–2.67 Å, 3 U at 2.92–3.16 Å
Fe ×3 at 0.5359 0.4607 0.5000; neighbours 4 P at 2.22–2.31 Å, 5 Fe at 2.52–2.68 Å, 3 U at 2.91–3.17 Å
P ×3 at 0.1324 0.8778 0.0000; neighbours 7 Fe at 2.23–2.32 Å, 3 U at 2.87–3.69 Å
P ×3 at 0.3169 0.7658 0.0000; neighbours 6 Fe at 2.23–2.38 Å, 2 U at 2.82 Å
P ×3 at 0.4349 0.0629 0.0000; neighbours 7 Fe at 2.22–2.31 Å, 4 U at 2.85–3.73 Å
P ×3 at 0.0624 0.6290 0.5000; neighbours 7 Fe at 2.23–2.31 Å, 4 U at 2.85–3.74 Å
P ×3 at 0.2574 0.1317 0.5000; neighbours 7 Fe at 2.18–2.46 Å, 3 U at 2.85–3.67 Å
P ×3 at 0.5512 0.3171 0.5000; neighbours 6 Fe at 2.21–2.37 Å, 2 U at 2.83 Å
P ×1 at 0.0000 0.0000 0.5000; neighbours 9 Fe at 2.14–2.52 Å
Volume 668.0 Å³ per formula unit, formation energy -3678 kJ/mol

### UFe2P2
Space group I4/mmm (No. 139), 10 atoms in the conventional cell
Cell: a = 3.813 Å, c = 9.433 Å
U ×2 at 0.5000 0.5000 0.5000; neighbours 10 P at 2.95–3.53 Å, 8 Fe at 3.03 Å, 4 U at 3.81 Å
Fe ×4 at 0.0000 0.5000 0.2500; neighbours 4 P at 2.24 Å, 4 Fe at 2.70 Å, 4 U at 3.03 Å
P ×4 at 0.5000 0.5000 0.1261; neighbours 4 Fe at 2.24 Å, 1 P at 2.38 Å, 5 U at 2.95–3.53 Å
Volume 68.6 Å³ per formula unit, formation energy -417 kJ/mol

### VFeP
Space group Pnma (No. 62), 12 atoms in the conventional cell
Cell: a = 5.891 Å, b = 3.494 Å, c = 6.698 Å
V ×4 at 0.5251 0.7500 0.3269; neighbours 5 P at 2.46–2.52 Å, 6 Fe at 2.68–2.74 Å, 6 V at 2.92–3.49 Å
Fe ×4 at 0.6435 0.7500 0.9384; neighbours 4 P at 2.21–2.24 Å, 4 Fe at 2.57–3.49 Å, 6 V at 2.68–2.74 Å
P ×4 at 0.2695 0.7500 0.8753; neighbours 4 Fe at 2.21–2.24 Å, 5 V at 2.46–2.52 Å
Volume 34.5 Å³ per formula unit, formation energy -224 kJ/mol


# Crystal structures of Fe2P2O7 (±7 meV/atom)

1) P-1, 120.3 Å³ per formula unit, energy above the lowest 3 meV/atom
   Fe: 6 O at 2.01–2.39 Å
   P: 4 O at 1.52–1.57 Å
   O: 1 P at 1.52 Å, 2 Fe at 2.07–2.14 Å
   O: 1 P at 1.52 Å, 2 Fe at 2.01–2.39 Å
   O: 1 P at 1.52 Å, 2 Fe at 2.12–2.18 Å
   O: 2 P at 1.57 Å

2) P2_1/c, 119.1 Å³ per formula unit, energy above the lowest 0 meV/atom
   Fe: 6 O at 2.02–2.34 Å
   P: 4 O at 1.52–1.57 Å
   O: 1 P at 1.52 Å, 2 Fe at 2.09–2.17 Å
   O: 2 P at 1.57 Å
   O: 1 P at 1.52 Å, 2 Fe at 2.02–2.34 Å
   O: 1 P at 1.52 Å, 2 Fe at 2.11–2.14 Å